Relaxed crystal structures (computed, ±0.03 eV per atom)

### OsTe2Cl12
Space group P-1 (No. 2), 15 atoms in the conventional cell
Cell: a = 6.478 Å, b = 6.982 Å, c = 10.391 Å, α = 71.07 °, β = 75.87 °, γ = 64.47 °
Te ×2 at 0.7495 0.7471 0.7546; neighbours 3 Cl at 2.30 Å
Os ×1 at 0.0000 0.0000 0.0000; neighbours 6 Cl at 2.32 Å
Cl ×2 at 0.0313 0.6950 0.5690; neighbours 1 Te at 2.31 Å
Cl ×2 at 0.5700 0.5716 0.6929; neighbours 1 Te at 2.32 Å
Cl ×2 at 0.3938 0.7937 0.9943; neighbours 1 Os at 2.32 Å
Cl ×2 at 0.9900 0.0221 0.2207; neighbours 1 Os at 2.33 Å
Cl ×2 at 0.0795 0.3160 0.9051; neighbours 1 Os at 2.33 Å
Cl ×2 at 0.4803 0.9083 0.3575; neighbours 1 Te at 2.30 Å
Volume 398.2 Å³ per formula unit, formation energy -9.50 eV per formula unit

---

### OsVCl
Space group Cm (No. 8), 6 atoms in the conventional cell
Cell: a = 5.747 Å, b = 3.045 Å, c = 6.132 Å, β = 108.43 °
V ×2 at 0.0397 0.0000 0.0223; neighbours 3 Os at 2.22–2.42 Å, 3 Cl at 2.47–2.90 Å
Os ×2 at 0.4169 0.0000 0.2717; neighbours 3 V at 2.22–2.42 Å, 1 Cl at 2.53 Å
Cl ×2 at 0.5436 0.0000 0.7060; neighbours 3 V at 2.47–2.90 Å, 1 Os at 2.53 Å
Volume 50.9 Å³ per formula unit, formation energy -0.16 eV per formula unit

---

### Re2P3Cl24
Space group P4_2/mbc (No. 135), 116 atoms in the conventional cell
Cell: a = 14.517 Å, c = 13.703 Å
Re ×8 at 0.3747 0.2481 0.0000; neighbours 6 Cl at 2.31–2.35 Å
P ×8 at 0.3746 0.8746 0.7500; neighbours 4 Cl at 1.93 Å
P ×4 at 0.5000 0.5000 0.2500; neighbours 4 Cl at 1.94 Å
Cl ×8 at 0.4735 0.1208 0.0000; neighbours 1 Re at 2.34 Å
Cl ×8 at 0.5014 0.3477 0.0000; neighbours 1 Re at 2.34 Å
Cl ×8 at 0.2756 0.3760 0.0000; neighbours 1 Re at 2.35 Å
Cl ×16 at 0.3754 0.2490 0.1688; neighbours 1 Re at 2.31 Å
Cl ×8 at 0.2496 0.1460 0.0000; neighbours 1 Re at 2.34 Å
Cl ×16 at 0.2681 0.8741 0.6657; neighbours 1 P at 1.93 Å
Cl ×16 at 0.3742 0.9850 0.8303; neighbours 1 P at 1.94 Å
Cl ×16 at 0.6083 0.5007 0.1675; neighbours 1 P at 1.94 Å
Volume 722.0 Å³ per formula unit, formation energy -22.91 eV per formula unit

---

### TaP4S10Cl5
Space group P-1 (No. 2), 40 atoms in the conventional cell
Cell: a = 9.488 Å, b = 10.778 Å, c = 11.340 Å, α = 71.29 °, β = 68.09 °, γ = 67.41 °
Ta ×2 at 0.4533 0.3669 0.6642; neighbours 6 Cl at 2.25–2.55 Å
P ×2 at 0.4912 0.1710 0.2397; neighbours 4 S at 1.91–2.10 Å
P ×2 at 0.1929 0.1428 0.1570; neighbours 4 S at 1.91–2.10 Å
P ×2 at 0.1973 0.4585 0.1582; neighbours 4 S at 1.91–2.10 Å
P ×2 at 0.1109 0.2303 0.4444; neighbours 4 S at 1.91–2.10 Å
S ×2 at 0.3534 0.1500 0.4346; neighbours 2 P at 2.10 Å
S ×2 at 0.1503 0.6478 0.0727; neighbours 1 P at 1.91 Å
S ×2 at 0.0117 0.7890 0.3770; neighbours 1 P at 1.91 Å
S ×2 at 0.1455 0.0446 0.0701; neighbours 1 P at 1.91 Å
S ×2 at 0.0598 0.4387 0.3533; neighbours 2 P at 2.10 Å
S ×2 at 0.4395 0.3794 0.1484; neighbours 2 P at 2.09 Å
S ×2 at 0.4359 0.0638 0.1460; neighbours 2 P at 2.10 Å
S ×2 at 0.0552 0.1229 0.3516; neighbours 2 P at 2.09 Å
S ×2 at 0.7122 0.0970 0.2303; neighbours 1 P at 1.91 Å
S ×2 at 0.1427 0.3508 0.0649; neighbours 2 P at 2.10 Å
Cl ×2 at 0.3587 0.4872 0.4620; neighbours 2 Ta at 2.55 Å
Cl ×2 at 0.6364 0.2074 0.5431; neighbours 1 Ta at 2.30 Å
Cl ×2 at 0.2680 0.2569 0.7422; neighbours 1 Ta at 2.25 Å
Cl ×2 at 0.4280 0.7150 0.1758; neighbours 1 Ta at 2.25 Å
Cl ×2 at 0.7180 0.4397 0.2566; neighbours 1 Ta at 2.30 Å
Volume 485.9 Å³ per formula unit, formation energy -11.97 eV per formula unit

---

### TaP4S5Cl5
Space group P-1 (No. 2), 30 atoms in the conventional cell
Cell: a = 6.400 Å, b = 9.979 Å, c = 12.654 Å, α = 97.36 °, β = 103.59 °, γ = 107.87 °
Ta ×2 at 0.3790 0.2608 0.1496; neighbours 5 Cl at 2.27–2.36 Å, 1 S at 2.66 Å
P ×2 at 0.0757 0.4175 0.6903; neighbours 3 S at 1.99–2.08 Å, 1 P at 2.22 Å
P ×2 at 0.9561 0.8995 0.2584; neighbours 3 S at 2.12–2.14 Å
P ×2 at 0.7477 0.6832 0.4100; neighbours 1 S at 2.07 Å, 2 P at 2.22–2.27 Å
P ×2 at 0.1136 0.8173 0.5124; neighbours 2 S at 2.13–2.17 Å, 1 P at 2.27 Å
S ×2 at 0.7951 0.0256 0.5833; neighbours 2 P at 2.12 Å
S ×2 at 0.3433 0.1827 0.6891; neighbours 2 P at 2.07–2.13 Å
S ×2 at 0.1713 0.6275 0.7530; neighbours 1 P at 1.99 Å, 1 Ta at 2.66 Å
S ×2 at 0.7897 0.3597 0.5523; neighbours 2 P at 2.08–2.17 Å
S ×2 at 0.0105 0.2976 0.8095; neighbours 2 P at 2.08–2.14 Å
Cl ×2 at 0.5250 0.7824 0.0130; neighbours 1 Ta at 2.31 Å
Cl ×2 at 0.3857 0.4882 0.1286; neighbours 1 Ta at 2.31 Å
Cl ×2 at 0.4549 0.0562 0.1934; neighbours 1 Ta at 2.34 Å
Cl ×2 at 0.6543 0.6872 0.6690; neighbours 1 Ta at 2.36 Å
Cl ×2 at 0.0051 0.8474 0.9291; neighbours 1 Ta at 2.27 Å
Volume 365.0 Å³ per formula unit, formation energy -10.99 eV per formula unit

---

### TaP4S4Cl5
Space group P-1 (No. 2), 28 atoms in the conventional cell
Cell: a = 6.469 Å, b = 9.015 Å, c = 12.980 Å, α = 77.78 °, β = 87.78 °, γ = 69.42 °
Ta ×2 at 0.1311 0.2603 0.8360; neighbours 5 Cl at 2.28–2.34 Å, 1 P at 2.70 Å
P ×2 at 0.1237 0.6097 0.5695; neighbours 2 S at 2.11 Å, 1 P at 2.32 Å
P ×2 at 0.1238 0.5633 0.7525; neighbours 2 S at 2.08 Å, 1 P at 2.32 Å, 1 Ta at 2.70 Å
P ×2 at 0.0779 0.0659 0.3366; neighbours 2 S at 2.12 Å, 1 P at 2.36 Å
P ×2 at 0.6886 0.1634 0.3296; neighbours 2 S at 2.12 Å, 1 P at 2.36 Å
S ×2 at 0.1402 0.1645 0.4618; neighbours 2 P at 2.12 Å
S ×2 at 0.8585 0.7584 0.7849; neighbours 2 P at 2.09–2.12 Å
S ×2 at 0.3826 0.6279 0.7940; neighbours 2 P at 2.08–2.12 Å
S ×2 at 0.3782 0.7069 0.5473; neighbours 2 P at 2.11 Å
Cl ×2 at 0.1305 0.6163 0.0540; neighbours 1 Ta at 2.30 Å
Cl ×2 at 0.8677 0.9978 0.1154; neighbours 1 Ta at 2.28 Å
Cl ×2 at 0.5942 0.7540 0.0499; neighbours 1 Ta at 2.31 Å
Cl ×2 at 0.3947 0.2134 0.7066; neighbours 1 Ta at 2.34 Å
Cl ×2 at 0.8572 0.3474 0.7021; neighbours 1 Ta at 2.34 Å
Volume 346.0 Å³ per formula unit, formation energy -10.55 eV per formula unit

---

### TiP2S8Cl2
Space group P2_1/c (No. 14), 52 atoms in the conventional cell
Cell: a = 6.521 Å, b = 12.557 Å, c = 16.388 Å, β = 110.88 °
Ti ×4 at 0.6851 0.2645 0.4656; neighbours 2 Cl at 2.22 Å, 4 S at 2.46–2.57 Å
P ×4 at 0.4418 0.0928 0.3322; neighbours 4 S at 1.98–2.11 Å
P ×4 at 0.2627 0.8509 0.3629; neighbours 4 S at 1.98–2.11 Å
S ×4 at 0.5446 0.9333 0.3622; neighbours 2 P at 2.11 Å
S ×4 at 0.3210 0.1613 0.4142; neighbours 1 P at 1.98 Å, 1 Ti at 2.57 Å
S ×4 at 0.7175 0.1693 0.3397; neighbours 1 P at 2.00 Å, 1 Ti at 2.46 Å
S ×4 at 0.2256 0.0902 0.2019; neighbours 1 S at 2.06 Å, 1 P at 2.10 Å
S ×4 at 0.9759 0.0145 0.2289; neighbours 2 S at 2.06 Å
S ×4 at 0.0399 0.8538 0.2337; neighbours 1 S at 2.06 Å, 1 P at 2.10 Å
S ×4 at 0.3789 0.7032 0.3969; neighbours 1 P at 2.01 Å, 1 Ti at 2.47 Å
S ×4 at 0.1362 0.9026 0.4490; neighbours 1 P at 1.98 Å, 1 Ti at 2.56 Å
Cl ×4 at 0.4996 0.4137 0.4156; neighbours 1 Ti at 2.22 Å
Cl ×4 at 0.0148 0.3343 0.4859; neighbours 1 Ti at 2.23 Å
Volume 313.4 Å³ per formula unit, formation energy -8.23 eV per formula unit

---

### PSeCl9
Space group Ima2 (No. 46), 88 atoms in the conventional cell
Cell: a = 16.418 Å, b = 11.868 Å, c = 11.548 Å
P ×8 at 0.9905 0.7724 0.5075; neighbours 4 Cl at 1.93–1.95 Å
Se ×4 at 0.7500 0.5379 0.2975; neighbours 5 Cl at 2.19–2.49 Å
Se ×4 at 0.7500 0.3959 0.7254; neighbours 5 Cl at 2.17–2.64 Å
Cl ×4 at 0.2500 0.6757 0.1922; neighbours 1 Se at 2.64 Å
Cl ×4 at 0.7500 0.6237 0.1185; neighbours 1 Se at 2.30 Å
Cl ×8 at 0.9167 0.6773 0.5947; neighbours 1 P at 1.94 Å
Cl ×8 at 0.8948 0.5480 0.2953; neighbours 1 Se at 2.38 Å
Cl ×4 at 0.2500 0.4157 0.7404; neighbours 1 Se at 2.24 Å
Cl ×4 at 0.2500 0.5701 0.4819; neighbours 1 Se at 2.49 Å
Cl ×8 at 0.9272 0.6321 0.9040; neighbours 1 P at 1.95 Å
Cl ×8 at 0.0649 0.6792 0.4212; neighbours 1 P at 1.93 Å
Cl ×4 at 0.7500 0.3696 0.9113; neighbours 1 Se at 2.17 Å
Cl ×8 at 0.0521 0.6310 0.1104; neighbours 1 P at 1.94 Å
Cl ×8 at 0.3952 0.5966 0.7234; neighbours 1 Se at 2.39 Å
Cl ×4 at 0.2500 0.3049 0.3972; neighbours 1 Se at 2.19 Å
Volume 281.3 Å³ per formula unit, formation energy -6.67 eV per formula unit

* * *

Relaxed crystal structures (±0.03 eV/atom)

TaP2Se2Cl5
Space group P2_1/c (No. 14), 80 atoms in the conventional cell
Cell: a = 6.218 Å, b = 13.142 Å, c = 26.723 Å, β = 99.55 °
Ta ×4 at 0.2509 0.7030 0.4740; neighbours 5 Cl at 2.26–2.34 Å, 1 P at 2.72 Å
Ta ×4 at 0.9737 0.1076 0.8015; neighbours 5 Cl at 2.26–2.33 Å, 1 P at 2.72 Å
P ×4 at 0.3409 0.8361 0.4021; neighbours 1 P at 2.24 Å, 2 Se at 2.24–2.26 Å, 1 Ta at 2.72 Å
P ×4 at 0.4826 0.0881 0.3837; neighbours 3 Se at 2.27 Å
P ×4 at 0.2540 0.9091 0.2942; neighbours 2 Se at 2.23–2.26 Å, 1 P at 2.24 Å, 1 Ta at 2.72 Å
P ×4 at 0.9395 0.4206 0.1425; neighbours 1 Se at 2.21 Å, 2 P at 2.24 Å
Se ×4 at 0.5926 0.9516 0.4334; neighbours 2 P at 2.24–2.27 Å
Se ×4 at 0.8825 0.5791 0.1159; neighbours 2 P at 2.21–2.28 Å
Se ×4 at 0.4097 0.7349 0.8295; neighbours 2 P at 2.26 Å
Se ×4 at 0.5104 0.9619 0.6973; neighbours 2 P at 2.23–2.27 Å
Cl ×4 at 0.3060 0.9860 0.1734; neighbours 1 Ta at 2.32 Å
Cl ×4 at 0.1928 0.3681 0.3770; neighbours 1 Ta at 2.26 Å
Cl ×4 at 0.9364 0.8155 0.9147; neighbours 1 Ta at 2.32 Å
Cl ×4 at 0.4063 0.2546 0.9852; neighbours 1 Ta at 2.33 Å
Cl ×4 at 0.8888 0.3567 0.0005; neighbours 1 Ta at 2.34 Å
Cl ×4 at 0.4227 0.5891 0.4281; neighbours 1 Ta at 2.31 Å
Cl ×4 at 0.7492 0.2506 0.3013; neighbours 1 Ta at 2.33 Å
Cl ×4 at 0.1897 0.2015 0.7549; neighbours 1 Ta at 2.33 Å
Cl ×4 at 0.8887 0.0427 0.2250; neighbours 1 Ta at 2.31 Å
Cl ×4 at 0.8364 0.3997 0.4646; neighbours 1 Ta at 2.26 Å
Volume 269.2 Å³ per formula unit, formation energy -0.937 eV/atom

---

SnPCl9
Space group P-1 (No. 2), 22 atoms in the conventional cell
Cell: a = 6.928 Å, b = 8.879 Å, c = 9.418 Å, α = 100.30 °, β = 95.56 °, γ = 96.14 °
Sn ×2 at 0.6166 0.6370 0.6827; neighbours 6 Cl at 2.37–2.59 Å
P ×2 at 0.0490 0.1895 0.7767; neighbours 4 Cl at 1.93 Å
Cl ×2 at 0.3751 0.5887 0.2150; neighbours 1 Sn at 2.38 Å
Cl ×2 at 0.4163 0.1549 0.4413; neighbours 1 Sn at 2.37 Å
Cl ×2 at 0.0471 0.2811 0.2375; neighbours 1 Sn at 2.37 Å
Cl ×2 at 0.5194 0.2316 0.1141; neighbours 1 Sn at 2.39 Å
Cl ×2 at 0.2804 0.5164 0.5524; neighbours 2 Sn at 2.55–2.59 Å
Cl ×2 at 0.8475 0.6068 0.1172; neighbours 1 P at 1.93 Å
Cl ×2 at 0.9414 0.1992 0.5817; neighbours 1 P at 1.93 Å
Cl ×2 at 0.2567 0.0592 0.7666; neighbours 1 P at 1.94 Å
Cl ×2 at 0.8453 0.1016 0.8762; neighbours 1 P at 1.94 Å
Volume 281.4 Å³ per formula unit, formation energy -0.983 eV/atom